Crystal structures (calculated, ±0.05 eV per atom)

### ZnH8C4N2O6
Space group P2_1/c (No. 14), 84 atoms in the conventional cell
Cell: a = 7.630 Å, b = 11.174 Å, c = 10.940 Å, β = 109.58 °
Zn ×4 at 0.5293 0.7787 0.2941; neighbours 5 O at 1.87–2.25 Å
H ×4 at 0.0328 0.6054 0.4574; neighbours 1 H at 0.74 Å
H ×4 at 0.9063 0.6095 0.0273; neighbours 1 C at 1.09 Å
H ×4 at 0.0481 0.3780 0.6003; neighbours 1 H at 0.74 Å
H ×4 at 0.7321 0.4752 0.3092; neighbours 1 C at 1.09 Å
H ×4 at 0.0886 0.1910 0.8108; neighbours 1 O at 0.99 Å
H ×4 at 0.5733 0.5294 0.3846; neighbours 1 C at 1.10 Å
H ×4 at 0.4239 0.6324 0.0368; neighbours 1 C at 1.08 Å
H ×4 at 0.2614 0.6755 0.3613; neighbours 1 O at 1.00 Å
C ×4 at 0.2669 0.9979 0.6586; neighbours 1 O at 1.50 Å, 2 N at 1.51–1.55 Å
C ×4 at 0.3939 0.0281 0.2058; neighbours 2 H at 1.09 Å, 2 O at 1.35–1.48 Å
C ×4 at 0.6346 0.2209 0.4906; neighbours 1 H at 1.08 Å, 2 O at 1.21–1.34 Å
C ×4 at 0.1441 0.3078 0.9433; neighbours 1 H at 1.09 Å, 2 O at 1.23–1.30 Å
N ×4 at 0.1786 0.4359 0.2476; neighbours 1 N at 1.23 Å, 1 C at 1.55 Å
N ×4 at 0.2356 0.5373 0.2825; neighbours 1 N at 1.23 Å, 1 C at 1.51 Å
O ×4 at 0.0341 0.2357 0.3340; neighbours 1 H at 0.99 Å, 1 C at 1.30 Å
O ×4 at 0.3835 0.3630 0.7556; neighbours 1 C at 1.35 Å, 1 Zn at 1.87 Å
O ×4 at 0.4616 0.4537 0.2009; neighbours 2 C at 1.48–1.50 Å, 1 Zn at 1.96 Å
O ×4 at 0.7093 0.7398 0.9921; neighbours 1 C at 1.23 Å, 1 Zn at 2.15 Å
O ×4 at 0.6858 0.2424 0.6183; neighbours 1 H at 1.00 Å, 1 C at 1.34 Å, 1 Zn at 2.17 Å
O ×4 at 0.3469 0.7952 0.0848; neighbours 1 C at 1.21 Å, 1 Zn at 2.25 Å
Volume 219.7 Å³ per formula unit, formation energy -8.56 eV per formula unit

---

### ZnH8C3N2O6
Space group Pna2_1 (No. 33), 80 atoms in the conventional cell
Cell: a = 8.593 Å, b = 7.695 Å, c = 11.423 Å
Zn ×4 at 0.0299 0.9998 0.5107; neighbours 6 O at 2.09 Å
H ×4 at 0.0312 0.9227 0.7581; neighbours 1 C at 1.09 Å
H ×4 at 0.7666 0.2340 0.5617; neighbours 1 C at 1.09 Å
H ×4 at 0.8332 0.6871 0.5058; neighbours 1 C at 1.09 Å
H ×4 at 0.5714 0.9109 0.6799; neighbours 1 N at 1.03 Å
H ×4 at 0.5715 0.1274 0.7045; neighbours 1 N at 1.04 Å
H ×4 at 0.6485 0.9883 0.8042; neighbours 1 N at 1.04 Å
H ×4 at 0.4165 0.8974 0.8539; neighbours 1 N at 1.02 Å
H ×4 at 0.4008 0.1091 0.8431; neighbours 1 N at 1.02 Å
C ×4 at 0.0339 0.0647 0.7606; neighbours 1 H at 1.09 Å, 2 O at 1.25 Å
C ×4 at 0.8142 0.2922 0.4820; neighbours 1 H at 1.09 Å, 2 O at 1.25 Å
C ×4 at 0.7593 0.7787 0.5533; neighbours 1 H at 1.09 Å, 2 O at 1.25 Å
N ×4 at 0.4087 0.9973 0.7957; neighbours 2 H at 1.02 Å, 1 N at 1.44 Å
N ×4 at 0.5611 0.0061 0.7430; neighbours 3 H at 1.03 Å, 1 N at 1.44 Å
O ×4 at 0.0564 0.1445 0.6655; neighbours 1 C at 1.26 Å, 1 Zn at 2.10 Å
O ×4 at 0.0142 0.1396 0.8570; neighbours 1 C at 1.25 Å, 1 Zn at 2.09 Å
O ×4 at 0.9349 0.2273 0.4385; neighbours 1 C at 1.25 Å, 1 Zn at 2.10 Å
O ×4 at 0.7439 0.4213 0.4390; neighbours 1 C at 1.26 Å, 1 Zn at 2.10 Å
O ×4 at 0.8129 0.9255 0.5783; neighbours 1 C at 1.25 Å, 1 Zn at 2.10 Å
O ×4 at 0.6229 0.7308 0.5795; neighbours 1 C at 1.26 Å, 1 Zn at 2.10 Å
Volume 188.8 Å³ per formula unit, formation energy -16.46 eV per formula unit

---

### ZnH6C2N4O4
Space group Pc (No. 7), 34 atoms in the conventional cell
Cell: a = 6.629 Å, b = 5.042 Å, c = 9.050 Å, β = 109.41 °
Zn ×2 at 0.9916 0.7108 0.2525; neighbours 3 O at 2.02–2.06 Å, 2 N at 2.07 Å
H ×2 at 0.4909 0.5604 0.9125; neighbours 1 N at 1.01 Å
H ×2 at 0.6210 0.4738 0.2033; neighbours 1 N at 1.02 Å
H ×2 at 0.7536 0.3231 0.1008; neighbours 1 N at 1.02 Å
H ×2 at 0.3775 0.9207 0.6505; neighbours 1 N at 1.02 Å
H ×2 at 0.1157 0.1382 0.4339; neighbours 1 N at 1.02 Å
H ×2 at 0.3127 0.0228 0.3756; neighbours 1 N at 1.02 Å
C ×2 at 0.6885 0.8860 0.9737; neighbours 2 O at 1.25–1.28 Å, 1 N at 1.38 Å
C ×2 at 0.1699 0.6079 0.5741; neighbours 2 O at 1.26 Å, 1 N at 1.36 Å
N ×2 at 0.5983 0.6551 0.0041; neighbours 1 H at 1.01 Å, 1 C at 1.38 Å, 1 N at 1.40 Å
N ×2 at 0.7136 0.5034 0.1352; neighbours 2 H at 1.02 Å, 1 N at 1.40 Å, 1 Zn at 2.08 Å
N ×2 at 0.2769 0.8277 0.5542; neighbours 1 H at 1.02 Å, 1 C at 1.36 Å, 1 N at 1.41 Å
N ×2 at 0.1897 0.9709 0.4138; neighbours 2 H at 1.02 Å, 1 N at 1.41 Å, 1 Zn at 2.07 Å
O ×2 at 0.8550 0.9738 0.0796; neighbours 1 C at 1.28 Å, 1 Zn at 2.02 Å
O ×2 at 0.5940 0.0029 0.8475; neighbours 1 C at 1.25 Å
O ×2 at 0.0248 0.5113 0.4582; neighbours 1 C at 1.26 Å, 1 Zn at 2.06 Å
O ×2 at 0.2278 0.5057 0.7106; neighbours 1 C at 1.27 Å, 1 Zn at 2.05 Å
Volume 142.6 Å³ per formula unit, formation energy -11.32 eV per formula unit

---

### ZnH7C4N3O7
Space group P2_1/c (No. 14), 88 atoms in the conventional cell
Cell: a = 10.554 Å, b = 6.533 Å, c = 13.756 Å, β = 120.17 °
Zn ×4 at 0.7185 0.8089 0.0479; neighbours 5 O at 2.06–2.10 Å, 1 N at 2.17 Å
H ×4 at 0.5567 0.1534 0.1007; neighbours 1 O at 0.98 Å
H ×4 at 0.6175 0.3918 0.3957; neighbours 1 O at 0.98 Å
H ×4 at 0.7803 0.4736 0.1896; neighbours 1 O at 0.98 Å
H ×4 at 0.6406 0.4425 0.0754; neighbours 1 O at 0.97 Å
H ×4 at 0.2304 0.8212 0.0044; neighbours 1 O at 0.97 Å
H ×4 at 0.5163 0.8168 0.3590; neighbours 1 O at 0.99 Å
H ×4 at 0.9482 0.8618 0.2889; neighbours 1 N at 1.04 Å
C ×4 at 0.0313 0.8350 0.1285; neighbours 2 O at 1.23–1.27 Å, 1 C at 1.49 Å
C ×4 at 0.9630 0.7584 0.0104; neighbours 2 N at 1.32–1.35 Å, 1 C at 1.49 Å
C ×4 at 0.6568 0.8927 0.2465; neighbours 2 O at 1.24–1.26 Å, 1 C at 1.50 Å
C ×4 at 0.7978 0.8350 0.3495; neighbours 2 N at 1.33 Å, 1 C at 1.50 Å
N ×4 at 0.0340 0.7735 0.4553; neighbours 1 C at 1.32 Å, 1 N at 1.34 Å
N ×4 at 0.8175 0.7780 0.4487; neighbours 2 C at 1.33–1.35 Å, 1 Zn at 2.17 Å
N ×4 at 0.9274 0.8341 0.3536; neighbours 1 H at 1.04 Å, 1 C at 1.34 Å, 1 N at 1.34 Å
O ×4 at 0.1644 0.8675 0.1819; neighbours 1 C at 1.23 Å
O ×4 at 0.9400 0.8632 0.1621; neighbours 1 C at 1.27 Å, 1 Zn at 2.09 Å
O ×4 at 0.5082 0.7734 0.4243; neighbours 2 H at 0.98 Å, 1 Zn at 2.08 Å
O ×4 at 0.6672 0.9425 0.1620; neighbours 1 C at 1.26 Å, 1 Zn at 2.09 Å
O ×4 at 0.6804 0.3961 0.4773; neighbours 2 H at 0.97 Å, 1 Zn at 2.10 Å
O ×4 at 0.7324 0.5175 0.1105; neighbours 2 H at 0.97 Å, 1 Zn at 2.06 Å
O ×4 at 0.5428 0.8929 0.2515; neighbours 1 C at 1.24 Å
Volume 205.0 Å³ per formula unit, formation energy -19.07 eV per formula unit